Crystal structures (computed, machine-learned potential, ±0.05 eV per atom)

YFe2Al3
Space group Amm2 (No. 38), 12 atoms in the conventional cell
Cell: a = 2.750 Å, b = 9.233 Å, c = 7.967 Å
Y ×2 at 0.5000 0.5000 0.6071; neighbours 2 Y at 2.75 Å, 8 Fe at 3.01–4.00 Å, 5 Al at 3.09–3.28 Å
Al ×2 at 0.5000 0.5000 0.2197; neighbours 4 Fe at 2.49 Å, 4 Al at 2.75–2.78 Å, 1 Y at 3.09 Å
Al ×4 at 0.5000 0.3065 0.9521; neighbours 4 Fe at 2.46–2.52 Å, 3 Al at 2.75–2.78 Å, 2 Y at 3.09–3.28 Å
Fe ×4 at 0.0000 0.2754 0.2143; neighbours 6 Al at 2.46–2.52 Å, 2 Fe at 2.75 Å, 4 Y at 3.01–4.00 Å
Volume 101.1 Å³ per formula unit, formation energy -0.23 eV per formula unit

YFe5Al7
Space group Imm2 (No. 44), 26 atoms in the conventional cell
Cell: a = 5.014 Å, b = 8.651 Å, c = 8.645 Å
Y ×2 at 0.5000 0.5000 0.4958; neighbours 10 Al at 2.90–3.21 Å, 10 Fe at 3.20–3.33 Å
Al ×2 at 0.5000 0.5000 0.8409; neighbours 4 Fe at 2.62 Å, 5 Al at 2.69–2.84 Å, 1 Y at 2.98 Å
Al ×2 at 0.5000 0.5000 0.1604; neighbours 6 Fe at 2.62–2.66 Å, 3 Al at 2.76–2.88 Å, 1 Y at 2.90 Å
Al ×4 at 0.0000 0.3428 0.0077; neighbours 5 Fe at 2.58–2.67 Å, 4 Al at 2.72–2.78 Å, 1 Y at 2.97 Å
Al ×2 at 0.0000 0.5000 0.7270; neighbours 4 Fe at 2.50 Å, 6 Al at 2.69–2.78 Å, 2 Y at 3.21 Å
Al ×4 at 0.5000 0.7897 0.9957; neighbours 5 Fe at 2.49–2.70 Å, 5 Al at 2.70–2.88 Å, 2 Y at 3.10 Å
Fe ×8 at 0.7513 0.2503 0.7511; neighbours 7 Al at 2.49–2.67 Å, 3 Fe at 2.49–2.52 Å, 2 Y at 3.27–3.33 Å
Fe ×2 at 0.0000 0.5000 0.2649; neighbours 4 Fe at 2.51 Å, 6 Al at 2.61–2.70 Å, 2 Y at 3.20 Å
Volume 187.5 Å³ per formula unit, formation energy -4.72 eV per formula unit

---

Crystal structure (±0.05 eV/atom)

YFe4Al8
Space group I4/mmm (No. 139), 26 atoms in the conventional cell
Cell: a = 8.698 Å, c = 5.019 Å
Y ×2 at 0.0000 0.0000 0.0000; neighbours 12 Al at 2.97–3.16 Å, 8 Fe at 3.32 Å
Al ×8 at 0.8410 0.5000 0.5000; neighbours 4 Fe at 2.63 Å, 5 Al at 2.72–2.79 Å, 1 Y at 2.97 Å
Al ×8 at 0.2784 0.5000 0.0000; neighbours 4 Fe at 2.52 Å, 6 Al at 2.72–2.79 Å, 2 Y at 3.16 Å
Fe ×8 at 0.2500 0.2500 0.2500; neighbours 2 Fe at 2.51 Å, 8 Al at 2.52–2.63 Å, 2 Y at 3.32 Å
Volume 189.9 Å³ per formula unit, formation energy -0.396 eV/atom
Same arrangement of atoms: ThCu4Al8, UCr4Al8, DyFe4Al8, YMn4Al8